## Crystal structure (calculated, ±0.05 eV per atom)

Sr2C2N3
Space group C2 (No. 5), 56 atoms in the conventional cell
Cell: a = 15.499 Å, b = 10.630 Å, c = 6.753 Å, β = 90.62 °
Sr ×4 at 0.8001 0.4877 0.7862
Sr ×4 at 0.6462 0.4944 0.2918
Sr ×4 at 0.8965 0.6786 0.2445
Sr ×4 at 0.8883 0.2953 0.2867
C ×2 at 0.0000 0.4728 0.0000
C ×4 at 0.2506 0.7419 0.0078
C ×2 at 0.0000 0.4908 0.5000
C ×4 at 0.2406 0.7411 0.5068
C ×4 at 0.0180 0.1485 0.4167
N ×4 at 0.0768 0.4733 0.9575
N ×4 at 0.2592 0.6354 0.9378
N ×4 at 0.2582 0.3477 0.9226
N ×4 at 0.9205 0.4919 0.5087
N ×4 at 0.7076 0.3402 0.5633
N ×4 at 0.7262 0.6422 0.5474
Volume 139.1 Å³ per formula unit, formation energy -4.64 eV per formula unit